# Relaxed crystal structure (computed, machine-learned potential, ±0.05 eV per atom)

### Li7CrN4
Space group P-43n (No. 218), 96 atoms in the conventional cell
Cell: a = 9.493 Å
Li ×6 at 0.0000 0.0000 0.5000; neighbours 4 N at 2.04 Å
Li ×6 at 0.0000 0.5000 0.2500; neighbours 4 N at 2.12 Å
Li ×8 at 0.2665 0.7335 0.2665; neighbours 4 N at 2.03–2.19 Å
Li ×12 at 0.5000 0.5000 0.2365; neighbours 4 N at 2.08–2.14 Å
Li ×24 at 0.5170 0.7381 0.2490; neighbours 4 N at 2.02–2.17 Å
Cr ×2 at 0.5000 0.5000 0.5000; neighbours 4 N at 1.81 Å
Cr ×6 at 0.5000 0.0000 0.2500; neighbours 4 N at 1.82 Å
N ×8 at 0.3897 0.6103 0.3897; neighbours 1 Cr at 1.81 Å, 7 Li at 2.03–2.17 Å
N ×24 at 0.3916 0.8829 0.1432; neighbours 1 Cr at 1.82 Å, 7 Li at 2.02–2.19 Å
Volume 106.9 Å³ per formula unit, formation energy -7.73 eV per formula unit